Relaxed crystal structures (calculated, ±0.05 eV per atom)

MoW3Te4Se2S2
Space group P3m1 (No. 156), 12 atoms in the conventional cell
Cell: a = 3.353 Å, c = 35.764 Å
Te ×1 at 0.3333 0.6667 0.3428; neighbours 3 W at 2.69 Å
Te ×1 at 0.6667 0.3333 0.0384; neighbours 3 Mo at 2.69 Å
Te ×1 at 0.6667 0.3333 0.1426; neighbours 3 Mo at 2.69 Å
Te ×1 at 0.3333 0.6667 0.2382; neighbours 3 W at 2.69 Å
Mo ×1 at 0.3333 0.6667 0.0904; neighbours 6 Te at 2.69 Å, 6 Mo at 3.35 Å
W ×1 at 0.3333 0.6667 0.4741; neighbours 6 S at 2.45 Å
W ×1 at 0.6667 0.3333 0.2905; neighbours 6 Te at 2.69 Å, 6 W at 3.35 Å
W ×1 at 0.6667 0.3333 0.6478; neighbours 6 Se at 2.54 Å
Se ×1 at 0.3333 0.6667 0.6938; neighbours 3 W at 2.54 Å
Se ×1 at 0.3333 0.6667 0.6018; neighbours 3 W at 2.54 Å
S ×1 at 0.6667 0.3333 0.4321; neighbours 3 W at 2.45 Å
S ×1 at 0.6667 0.3333 0.5162; neighbours 3 W at 2.45 Å
Volume 348.3 Å³ per formula unit, formation energy -5.02 eV per formula unit

Mg4Si3
Space group P1 (No. 1), 14 atoms in the conventional cell
Cell: a = 4.757 Å, b = 7.712 Å, c = 8.665 Å, α = 70.96 °, β = 76.17 °, γ = 75.06 °
Mg ×1 at 0.0701 0.4100 0.3222; neighbours 5 Si at 2.64–2.93 Å, 4 Mg at 2.86–3.48 Å
Mg ×1 at 0.7565 0.8880 0.9286; neighbours 4 Si at 2.66–2.90 Å, 6 Mg at 3.08–3.30 Å
Mg ×1 at 0.6975 0.1683 0.5815; neighbours 4 Si at 2.64–3.14 Å, 4 Mg at 2.96–3.24 Å
Mg ×1 at 0.2714 0.8865 0.5145; neighbours 5 Si at 2.68–2.89 Å, 3 Mg at 3.07–3.26 Å
Mg ×1 at 0.4146 0.6188 0.8761; neighbours 4 Si at 2.67–2.89 Å, 5 Mg at 3.14–3.35 Å
Mg ×1 at 0.4658 0.6563 0.2637; neighbours 6 Si at 2.73–2.97 Å, 5 Mg at 2.86–3.50 Å
Mg ×1 at 0.0820 0.4105 0.7216; neighbours 4 Si at 2.62–2.81 Å, 5 Mg at 3.13–3.48 Å
Mg ×1 at 0.1163 0.1054 0.0621; neighbours 5 Si at 2.68–2.90 Å, 4 Mg at 3.13–3.50 Å
Si ×1 at 0.5958 0.0049 0.2060; neighbours 2 Si at 2.39–2.43 Å, 5 Mg at 2.68–2.77 Å
Si ×1 at 0.6444 0.2811 0.2577; neighbours 2 Si at 2.39–2.46 Å, 5 Mg at 2.64–2.81 Å
Si ×1 at 0.2414 0.0221 0.7673; neighbours 8 Mg at 2.64–3.14 Å
Si ×1 at 0.8914 0.7665 0.3975; neighbours 2 Si at 2.43 Å, 5 Mg at 2.73–2.97 Å
Si ×1 at 0.8912 0.5019 0.0218; neighbours 1 Si at 2.46 Å, 7 Mg at 2.67–2.90 Å
Si ×1 at 0.6116 0.5297 0.5794; neighbours 1 Si at 2.44 Å, 7 Mg at 2.62–2.93 Å
Volume 143.1 Å³ per formula unit, formation energy 0.12 eV per formula unit